Crystal structure (calculated, from a machine-learned potential, ±0.03 eV/atom)

Co3SbO8
Space group P6_3mc (No. 186), 24 atoms in the conventional cell
Cell: a = 5.611 Å, c = 8.941 Å
Co ×6 at 0.3376 0.1688 0.7137
Sb ×2 at 0.6667 0.3333 0.9931
O ×6 at 0.3183 0.1592 0.0999
O ×6 at 0.5154 0.0307 0.8345
O ×2 at 0.6667 0.3333 0.6080
O ×2 at 0.0000 0.0000 0.8102
Volume 121.9 Å³ per formula unit, formation energy -1.155 eV/atom
Same arrangement of atoms: Mn3SnO8, Co3TeO8, Co3FeO8, Co3VO8